Crystal structures (computed, machine-learned potential, ±3 kJ/mol per atom)

BaMn2O3
Space group Immm (No. 71), 12 atoms in the conventional cell
Cell: a = 3.546 Å, b = 4.349 Å, c = 10.951 Å
Ba ×2 at 0.5000 0.0000 0.0000; neighbours 8 O at 2.81–2.85 Å
Mn ×4 at 0.5000 0.0000 0.3118; neighbours 5 O at 2.06–2.18 Å
O ×2 at 0.5000 0.0000 0.5000; neighbours 2 Mn at 2.06 Å, 4 Ba at 2.81 Å
O ×4 at 0.5000 0.5000 0.2963; neighbours 4 Mn at 2.13–2.18 Å, 2 Ba at 2.85 Å
Volume 84.4 Å³ per formula unit, formation energy -1366 kJ/mol

AgBeO3
Space group Pm-3m (No. 221), 5 atoms in the conventional cell
Cell: a = 3.561 Å
Be ×1 at 0.0000 0.0000 0.0000; neighbours 6 O at 1.78 Å
Ag ×1 at 0.5000 0.5000 0.5000; neighbours 12 O at 2.52 Å
O ×3 at 0.0000 0.0000 0.5000; neighbours 2 Be at 1.78 Å, 4 Ag at 2.52 Å
Volume 45.2 Å³ per formula unit, formation energy -241 kJ/mol

NdGeO3
Space group Pm-3m (No. 221), 5 atoms in the conventional cell
Cell: a = 3.864 Å
Nd ×1 at 0.0000 0.0000 0.0000; neighbours 12 O at 2.73 Å
Ge ×1 at 0.5000 0.5000 0.5000; neighbours 6 O at 1.93 Å
O ×3 at 0.5000 0.5000 0.0000; neighbours 2 Ge at 1.93 Å, 4 Nd at 2.73 Å
Volume 57.7 Å³ per formula unit, formation energy -1170 kJ/mol